Relaxed crystal structures (computed, machine-learned potential, ±0.05 eV per atom)

### K4Au8Ga
Space group C2/m (No. 12), 52 atoms in the conventional cell
Cell: a = 20.875 Å, b = 5.578 Å, c = 10.983 Å, β = 97.28 °
K ×4 at 0.5136 0.0000 0.8327; neighbours 12 Au at 3.31–3.78 Å, 4 K at 3.53–4.21 Å, 1 Ga at 3.89 Å
K ×4 at 0.7169 0.0000 0.8966; neighbours 11 Au at 3.33–4.20 Å, 4 K at 3.71–4.21 Å, 3 Ga at 3.95–4.00 Å
K ×4 at 0.7749 0.0000 0.5910; neighbours 10 Au at 3.43–4.02 Å, 2 Ga at 3.46 Å, 4 K at 3.51–3.71 Å
K ×4 at 0.9527 0.0000 0.6589; neighbours 12 Au at 3.29–3.75 Å, 4 K at 3.53–4.22 Å
Ga ×4 at 0.8261 0.5000 0.7630; neighbours 4 Au at 2.43–2.48 Å, 6 K at 3.46–4.00 Å
Au ×4 at 0.7089 0.5000 0.7301; neighbours 1 Ga at 2.43 Å, 3 Au at 2.74–2.78 Å, 6 K at 3.33–4.20 Å
Au ×4 at 0.8761 0.5000 0.5738; neighbours 1 Ga at 2.44 Å, 3 Au at 2.74–2.81 Å, 6 K at 3.29–3.78 Å
Au ×2 at 0.5000 0.0000 0.5000; neighbours 6 Au at 2.79–2.81 Å, 6 K at 3.50–3.63 Å
Au ×2 at 0.0000 0.0000 0.0000; neighbours 6 Au at 2.80 Å, 6 K at 3.37–3.75 Å
Au ×4 at 0.9006 0.0000 0.1492; neighbours 6 Au at 2.78–2.80 Å, 5 K at 3.31–3.71 Å
Au ×8 at 0.8983 0.7500 0.3681; neighbours 6 Au at 2.74–2.79 Å, 6 K at 3.35–4.02 Å
Au ×8 at 0.6167 0.7420 0.0744; neighbours 1 Ga at 2.48 Å, 4 Au at 2.70–2.88 Å, 5 K at 3.35–3.70 Å
Volume 317.2 Å³ per formula unit, formation energy -2.57 eV per formula unit

---

### Cs2Zn5H14P6O28
Space group P1 (No. 1), 55 atoms in the conventional cell
Cell: a = 8.300 Å, b = 9.213 Å, c = 10.659 Å, α = 111.13 °, β = 92.58 °, γ = 109.34 °
Cs ×1 at 0.5107 0.7301 0.5130; neighbours 11 O at 3.03–4.03 Å
Cs ×1 at 0.4910 0.2705 0.4854; neighbours 11 O at 3.03–4.03 Å
Zn ×1 at 0.5859 0.6247 0.9331; neighbours 4 O at 1.90–2.02 Å
Zn ×1 at 0.4140 0.3753 0.0668; neighbours 4 O at 1.90–2.02 Å
Zn ×1 at 0.9123 0.0647 0.8058; neighbours 4 O at 1.89–2.02 Å
Zn ×1 at 0.0877 0.9356 0.1949; neighbours 4 O at 1.88–2.02 Å
Zn ×1 at 0.0026 0.0007 0.5015; neighbours 4 O at 1.96–2.08 Å
P ×1 at 0.3319 0.0269 0.7997; neighbours 3 O at 1.54–1.70 Å
P ×1 at 0.6667 0.9730 0.1994; neighbours 3 O at 1.55–1.70 Å
P ×1 at 0.9259 0.5987 0.4182; neighbours 3 O at 1.53–1.76 Å
P ×1 at 0.0752 0.4011 0.5820; neighbours 3 O at 1.53–1.76 Å
P ×1 at 0.1759 0.4491 0.8708; neighbours 4 O at 1.51–1.57 Å
P ×1 at 0.8241 0.5514 0.1297; neighbours 4 O at 1.51–1.57 Å
H ×1 at 0.1183 0.2700 0.1940; neighbours 1 O at 1.01 Å
H ×1 at 0.8815 0.7293 0.8063; neighbours 1 O at 1.01 Å
H ×1 at 0.0068 0.1578 0.2969; neighbours 1 O at 0.98 Å
H ×1 at 0.9926 0.8419 0.7038; neighbours 1 O at 0.98 Å
H ×1 at 0.1718 0.8521 0.3703; neighbours 1 O at 0.97 Å
H ×1 at 0.8297 0.1476 0.6294; neighbours 1 O at 0.97 Å
H ×1 at 0.2761 0.8401 0.0243; neighbours 1 O at 0.97 Å
H ×1 at 0.7233 0.1603 0.9755; neighbours 1 O at 0.97 Å
H ×1 at 0.6875 0.9755 0.9533; neighbours 1 O at 0.99 Å
H ×1 at 0.3114 0.0247 0.0463; neighbours 1 O at 0.99 Å
H ×1 at 0.1329 0.5349 0.3069; neighbours 1 O at 1.00 Å
H ×1 at 0.8675 0.4645 0.6927; neighbours 1 O at 1.00 Å
H ×1 at 0.0559 0.6274 0.9771; neighbours 1 O at 1.00 Å
H ×1 at 0.9440 0.3730 0.0233; neighbours 1 O at 1.00 Å
O ×1 at 0.2878 0.9475 0.0938; neighbours 2 H at 0.97–0.99 Å, 1 Zn at 2.01 Å, 1 Cs at 4.03 Å
O ×1 at 0.7116 0.0529 0.9060; neighbours 2 H at 0.97–0.99 Å, 1 Zn at 2.01 Å, 1 Cs at 4.03 Å
O ×1 at 0.4402 0.1548 0.7247; neighbours 1 O at 1.54 Å, 1 P at 1.70 Å, 2 Cs at 3.10–4.00 Å
O ×1 at 0.5567 0.8450 0.2736; neighbours 1 O at 1.54 Å, 1 P at 1.70 Å, 2 Cs at 3.09–3.99 Å
O ×1 at 0.3636 0.1408 0.9531; neighbours 1 P at 1.54 Å, 1 Zn at 1.94 Å
O ×1 at 0.6357 0.8593 0.0459; neighbours 1 P at 1.55 Å, 1 Zn at 1.94 Å
O ×1 at 0.2420 0.1052 0.7111; neighbours 1 O at 1.54 Å, 1 P at 1.66 Å, 1 Cs at 3.66 Å
O ×1 at 0.7551 0.8942 0.2881; neighbours 1 O at 1.54 Å, 1 P at 1.66 Å, 1 Cs at 3.63 Å
O ×1 at 0.6292 0.5934 0.7534; neighbours 1 O at 1.50 Å, 1 Zn at 1.90 Å, 2 Cs at 3.11–3.47 Å
O ×1 at 0.3707 0.4055 0.2464; neighbours 1 O at 1.50 Å, 1 Zn at 1.90 Å, 2 Cs at 3.10–3.45 Å
O ×1 at 0.9437 0.7726 0.5201; neighbours 1 P at 1.53 Å, 1 Zn at 2.08 Å, 1 Cs at 3.48 Å
O ×1 at 0.0581 0.2272 0.4806; neighbours 1 P at 1.53 Å, 1 Zn at 2.08 Å, 1 Cs at 3.48 Å
O ×1 at 0.8006 0.5957 0.2791; neighbours 2 P at 1.53–1.76 Å, 1 Cs at 3.72 Å
O ×1 at 0.2000 0.4051 0.7215; neighbours 2 P at 1.53–1.76 Å, 1 Cs at 3.74 Å
O ×1 at 0.1118 0.6362 0.3665; neighbours 1 H at 1.00 Å, 1 P at 1.63 Å, 1 Cs at 3.29 Å
O ×1 at 0.8889 0.3634 0.6330; neighbours 1 H at 1.00 Å, 1 P at 1.63 Å, 1 Cs at 3.29 Å
O ×1 at 0.1888 0.3865 0.2017; neighbours 1 H at 1.01 Å, 1 O at 1.50 Å, 1 Cs at 3.77 Å
O ×1 at 0.8112 0.6126 0.7982; neighbours 1 H at 1.01 Å, 1 O at 1.50 Å, 1 Cs at 3.77 Å
O ×1 at 0.0321 0.3167 0.8955; neighbours 1 P at 1.51 Å, 1 Zn at 2.02 Å
O ×1 at 0.9678 0.6838 0.1048; neighbours 1 P at 1.51 Å, 1 Zn at 2.02 Å
O ×1 at 0.3494 0.4916 0.9564; neighbours 1 P at 1.52 Å, 2 Zn at 2.01 Å
O ×1 at 0.6505 0.5089 0.0442; neighbours 1 P at 1.52 Å, 2 Zn at 2.01 Å
O ×1 at 0.1351 0.6126 0.9100; neighbours 1 H at 1.00 Å, 1 P at 1.57 Å
O ×1 at 0.8648 0.3878 0.0904; neighbours 1 H at 1.00 Å, 1 P at 1.57 Å
O ×1 at 0.9966 0.0989 0.1986; neighbours 1 H at 0.98 Å, 1 Zn at 1.88 Å
O ×1 at 0.0029 0.9009 0.8021; neighbours 1 H at 0.98 Å, 1 Zn at 1.89 Å
O ×1 at 0.1637 0.9572 0.3775; neighbours 1 H at 0.97 Å, 2 Zn at 1.94–1.96 Å, 1 Cs at 3.03 Å
O ×1 at 0.8381 0.0427 0.6227; neighbours 1 H at 0.97 Å, 2 Zn at 1.94–1.96 Å, 1 Cs at 3.03 Å
Volume 704.7 Å³ per formula unit, formation energy -79.50 eV per formula unit

---

### UTe
Space group Fm-3m (No. 225), 8 atoms in the conventional cell
Cell: a = 6.177 Å
U ×4 at 0.0000 0.5000 0.0000; neighbours 6 Te at 3.09 Å, 12 U at 4.37 Å
Te ×4 at 0.0000 0.5000 0.5000; neighbours 6 U at 3.09 Å
Volume 58.9 Å³ per formula unit, formation energy -1.80 eV per formula unit
Same arrangement of atoms: PrSb, HfC, ErTe, YZn

---

### Bi2W3C15O15
Space group P-1 (No. 2), 70 atoms in the conventional cell
Cell: a = 6.808 Å, b = 10.743 Å, c = 17.076 Å, α = 87.70 °, β = 83.24 °, γ = 73.52 °
Bi ×2 at 0.9310 0.2461 0.2566; neighbours 1 Bi at 2.83 Å, 3 W at 3.12 Å
Bi ×2 at 0.3511 0.2408 0.2273; neighbours 1 Bi at 2.83 Å, 3 W at 3.09–3.12 Å
W ×2 at 0.9501 0.5106 0.6919; neighbours 5 C at 1.98–2.06 Å, 2 Bi at 3.12 Å
W ×2 at 0.7469 0.9793 0.6678; neighbours 5 C at 2.00–2.05 Å, 2 Bi at 3.09–3.12 Å
W ×2 at 0.1316 0.2240 0.0812; neighbours 5 C at 2.00–2.07 Å, 2 Bi at 3.09–3.13 Å
C ×2 at 0.9687 0.0399 0.3941; neighbours 1 O at 1.15 Å, 1 W at 2.05 Å
C ×2 at 0.2365 0.4377 0.7300; neighbours 1 O at 1.14 Å, 1 W at 2.06 Å
C ×2 at 0.9290 0.4262 0.4128; neighbours 1 O at 1.14 Å, 1 W at 2.05 Å
C ×2 at 0.1248 0.2175 0.9648; neighbours 1 O at 1.14 Å, 1 W at 2.00 Å
C ×2 at 0.3292 0.0408 0.0812; neighbours 1 O at 1.14 Å, 1 W at 2.04 Å
C ×2 at 0.3739 0.3013 0.0466; neighbours 1 O at 1.14 Å, 1 W at 2.07 Å
C ×2 at 0.9310 0.4066 0.0829; neighbours 1 O at 1.14 Å, 1 W at 2.05 Å
C ×2 at 0.6776 0.5483 0.6434; neighbours 1 O at 1.15 Å, 1 W at 2.05 Å
C ×2 at 0.3121 0.1279 0.4187; neighbours 1 O at 1.14 Å, 1 W at 2.05 Å
C ×2 at 0.6586 0.1453 0.6075; neighbours 1 O at 1.15 Å, 1 W at 2.00 Å
C ×2 at 0.9897 0.6641 0.3546; neighbours 1 O at 1.15 Å, 1 W at 1.98 Å
C ×2 at 0.4444 0.0321 0.7145; neighbours 1 O at 1.15 Å, 1 W at 2.05 Å
C ×2 at 0.1776 0.5488 0.2030; neighbours 1 O at 1.14 Å, 1 W at 2.06 Å
C ×2 at 0.1899 0.9139 0.2466; neighbours 1 O at 1.14 Å, 1 W at 2.05 Å
C ×2 at 0.8994 0.1373 0.0890; neighbours 1 O at 1.15 Å, 1 W at 2.04 Å
O ×2 at 0.3419 0.1883 0.4672; neighbours 1 C at 1.14 Å
O ×2 at 0.3946 0.7565 0.4237; neighbours 1 C at 1.15 Å
O ×2 at 0.2511 0.5778 0.1441; neighbours 1 C at 1.14 Å
O ×2 at 0.6038 0.6125 0.2513; neighbours 1 C at 1.14 Å
O ×2 at 0.7264 0.9321 0.2618; neighbours 1 C at 1.15 Å
O ×2 at 0.1840 0.9544 0.5681; neighbours 1 C at 1.15 Å
O ×2 at 0.4930 0.6579 0.9773; neighbours 1 C at 1.14 Å
O ×2 at 0.8411 0.1505 0.7993; neighbours 1 C at 1.14 Å
O ×2 at 0.5297 0.5640 0.6139; neighbours 1 C at 1.15 Å
O ×2 at 0.1811 0.4913 0.9170; neighbours 1 C at 1.14 Å
O ×2 at 0.5637 0.0628 0.9198; neighbours 1 C at 1.14 Å
O ×2 at 0.2257 0.9151 0.9121; neighbours 1 C at 1.15 Å
O ×2 at 0.1236 0.2156 0.8979; neighbours 1 C at 1.14 Å
O ×2 at 0.0476 0.2351 0.6175; neighbours 1 C at 1.15 Å
O ×2 at 0.1342 0.6067 0.5274; neighbours 1 C at 1.14 Å
Volume 594.6 Å³ per formula unit, formation energy -23.49 eV per formula unit

---

### SrRh6As4
Space group P-6m2 (No. 187), 11 atoms in the conventional cell
Cell: a = 7.199 Å, c = 3.806 Å
Sr ×1 at 0.3333 0.6667 0.5000; neighbours 6 As at 3.05 Å, 12 Rh at 3.16–3.63 Å, 2 Sr at 3.81 Å
As ×3 at 0.1426 0.2852 0.0000; neighbours 6 Rh at 2.45–2.56 Å, 2 Sr at 3.05 Å
As ×1 at 0.6667 0.3333 0.5000; neighbours 9 Rh at 2.51 Å
Rh ×3 at 0.5354 0.4646 0.0000; neighbours 4 As at 2.45–2.51 Å, 6 Rh at 2.83–2.91 Å, 2 Sr at 3.16 Å
Rh ×3 at 0.8679 0.7359 0.5000; neighbours 5 As at 2.51–2.56 Å, 6 Rh at 2.85–2.91 Å, 2 Sr at 3.63 Å
Volume 170.8 Å³ per formula unit, formation energy -7.56 eV per formula unit
Same arrangement of atoms: CaRh6As4

---

### NaUO4
Space group R-3m (No. 166), 18 atoms in the conventional cell
Cell: a = 3.975 Å, c = 17.384 Å
Na ×3 at 0.3333 0.6667 0.1667; neighbours 8 O at 2.52–2.80 Å
U ×3 at 0.0000 0.0000 0.0000; neighbours 8 O at 1.85–2.30 Å
O ×6 at 0.0000 0.0000 0.1062; neighbours 1 U at 1.85 Å, 3 Na at 2.52 Å
O ×6 at 0.3333 0.6667 0.0057; neighbours 3 U at 2.30 Å, 1 Na at 2.80 Å
Volume 79.3 Å³ per formula unit, formation energy -15.59 eV per formula unit

---

### Mg14CrSnO16
Space group Pm (No. 6), 32 atoms in the conventional cell
Cell: a = 4.285 Å, b = 8.472 Å, c = 8.658 Å, β = 90.80 °
Mg ×1 at 0.0034 0.0000 0.4941; neighbours 6 O at 1.97–2.16 Å
Mg ×1 at 0.0047 0.5000 0.5001; neighbours 6 O at 2.02–2.14 Å
Mg ×2 at 0.4956 0.7437 0.0035; neighbours 6 O at 2.07–2.20 Å
Mg ×2 at 0.5046 0.7478 0.4983; neighbours 6 O at 2.10–2.19 Å
Mg ×1 at 0.5089 0.0000 0.7337; neighbours 6 O at 2.06–2.55 Å
Mg ×1 at 0.5079 0.5000 0.7470; neighbours 6 O at 2.12–2.19 Å
Mg ×1 at 0.4900 0.0000 0.2591; neighbours 6 O at 2.05–2.14 Å
Mg ×1 at 0.5016 0.5000 0.2557; neighbours 6 O at 2.09–2.21 Å
Mg ×2 at 0.0082 0.7465 0.7406; neighbours 6 O at 2.09–2.28 Å
Mg ×2 at 0.0001 0.7444 0.2568; neighbours 6 O at 2.07–2.19 Å
Cr ×1 at 0.0033 0.5000 0.0011; neighbours 6 O at 1.98–2.31 Å
Sn ×1 at 0.9597 0.0000 0.9923; neighbours 6 O at 1.98–2.37 Å
O ×1 at 0.0278 0.0000 0.7210; neighbours 5 Mg at 1.97–2.23 Å, 1 Sn at 2.37 Å
O ×1 at 0.0083 0.5000 0.7348; neighbours 5 Mg at 2.03–2.15 Å, 1 Cr at 2.31 Å
O ×1 at 0.9899 0.0000 0.2624; neighbours 5 Mg at 2.01–2.17 Å, 1 Sn at 2.34 Å
O ×1 at 0.0009 0.5000 0.2662; neighbours 5 Mg at 2.02–2.15 Å, 1 Cr at 2.30 Å
O ×2 at 0.5087 0.7515 0.7515; neighbours 6 Mg at 2.11–2.19 Å
O ×2 at 0.5010 0.7471 0.2518; neighbours 6 Mg at 2.09–2.15 Å
O ×1 at 0.4184 0.0000 0.0247; neighbours 2 Sn at 1.98–2.34 Å, 4 Mg at 2.05–2.55 Å
O ×1 at 0.5038 0.5000 0.9999; neighbours 4 Mg at 2.07–2.21 Å, 2 Cr at 2.14 Å
O ×1 at 0.5064 0.0000 0.4959; neighbours 6 Mg at 2.05–2.16 Å
O ×1 at 0.5046 0.5000 0.5019; neighbours 6 Mg at 2.10–2.14 Å
O ×2 at 0.0061 0.7336 0.0040; neighbours 1 Cr at 1.98 Å, 4 Mg at 2.10–2.28 Å, 1 Sn at 2.27 Å
O ×2 at 0.0045 0.7487 0.4986; neighbours 6 Mg at 2.09–2.14 Å
Volume 314.3 Å³ per formula unit, formation energy -89.62 eV per formula unit

---

### InBr2
Space group Pnna (No. 52), 24 atoms in the conventional cell
Cell: a = 7.886 Å, b = 10.167 Å, c = 10.293 Å
In ×4 at 0.2500 0.5000 0.3176; neighbours 4 Br at 2.50 Å
In ×4 at 0.8251 0.2500 0.2500; neighbours 8 Br at 3.36–3.42 Å
Br ×8 at 0.9986 0.9512 0.3231; neighbours 3 In at 2.51–3.42 Å
Br ×8 at 0.3453 0.8093 0.0468; neighbours 3 In at 2.50–3.39 Å
Volume 103.2 Å³ per formula unit, formation energy -2.72 eV per formula unit